Relaxed crystal structure (calculated, from a machine-learned potential, ±0.03 eV per atom)

Li2Ti2O5
Space group Ccc2 (No. 37), 36 atoms in the conventional cell
Cell: a = 6.089 Å, b = 15.590 Å, c = 5.183 Å
Li ×8 at 0.1499 0.0547 0.3573; neighbours 4 O at 1.96–1.99 Å
Ti ×8 at 0.8417 0.3584 0.3607; neighbours 4 O at 1.74–1.86 Å
O ×4 at 0.7500 0.2500 0.4321; neighbours 2 Ti at 1.82 Å
O ×8 at 0.1552 0.0667 0.9765; neighbours 1 Ti at 1.74 Å, 3 Li at 1.97–1.99 Å
O ×8 at 0.6149 0.1230 0.0120; neighbours 2 Ti at 1.85 Å, 1 Li at 1.96 Å
Volume 123.0 Å³ per formula unit, formation energy -26.18 eV per formula unit